Crystal structures (calculated, from a machine-learned potential, ±0.7 kcal/mol per atom)

RbC2N2I3
Space group Pmmn (No. 59), 16 atoms in the conventional cell, origin choice 2
Cell: a = 6.630 Å, b = 16.123 Å, c = 4.311 Å
Rb ×2 at 0.7500 0.2500 0.1500; neighbours 4 N at 2.95–3.15 Å, 8 I at 3.69–4.42 Å
C ×4 at 0.2500 0.5484 0.2883; neighbours 1 N at 1.16 Å, 1 I at 2.05 Å
I ×4 at 0.7500 0.9307 0.8916; neighbours 1 C at 2.05 Å, 1 I at 3.25 Å, 2 Rb at 4.42 Å
I ×2 at 0.7500 0.7500 0.2244; neighbours 2 I at 3.25 Å, 4 Rb at 3.69–4.27 Å
N ×4 at 0.2500 0.6159 0.3829; neighbours 1 C at 1.16 Å, 2 Rb at 2.95–3.15 Å
Volume 230.4 Å³ per formula unit, formation energy -3 kcal/mol

C2TeN4S2I2
Space group C2/c (No. 15), 44 atoms in the conventional cell
Cell: a = 12.033 Å, b = 8.391 Å, c = 11.521 Å, β = 106.05 °
Te ×4 at 0.0000 0.9155 0.2500; neighbours 2 I at 2.74 Å
C ×8 at 0.1325 0.6377 0.5433; neighbours 2 N at 1.38 Å, 1 S at 1.60 Å
S ×8 at 0.0958 0.6020 0.4017; neighbours 1 C at 1.60 Å
I ×8 at 0.1162 0.1258 0.4231; neighbours 1 Te at 2.74 Å
N ×8 at 0.1583 0.5870 0.6618; neighbours 1 N at 1.29 Å, 1 C at 1.38 Å
N ×8 at 0.1662 0.7377 0.6420; neighbours 1 N at 1.29 Å, 1 C at 1.38 Å
Volume 279.5 Å³ per formula unit, formation energy 220 kcal/mol


Crystal structures (±0.03 eV/atom)

### C2TeN4S2I2
Space group P1 (No. 1), 22 atoms in the conventional cell
Cell: a = 7.540 Å, b = 8.128 Å, c = 10.177 Å, α = 67.34 °, β = 75.19 °, γ = 73.84 °
Te ×1 at 0.1539 0.2267 0.7377
Te ×1 at 0.8779 0.8148 0.2016
C ×1 at 0.5050 0.1909 0.4974
C ×1 at 0.2783 0.2689 0.0492
C ×1 at 0.4311 0.7594 0.4750
C ×1 at 0.8472 0.7891 0.8733
S ×1 at 0.4426 0.0383 0.6626
S ×1 at 0.4484 0.2491 0.9213
S ×1 at 0.4441 0.9324 0.3319
S ×1 at 0.7908 0.5637 0.2276
I ×1 at 0.9558 0.2120 0.5578
I ×1 at 0.7205 0.4814 0.8947
I ×1 at 0.9328 0.7638 0.4777
I ×1 at 0.2615 0.7481 0.0935
N ×1 at 0.6282 0.2130 0.3772
N ×1 at 0.1965 0.3046 0.1760
N ×1 at 0.3391 0.6705 0.6096
N ×1 at 0.9140 0.6421 0.8418
N ×1 at 0.4561 0.3576 0.4109
N ×1 at 0.0993 0.2490 0.1201
N ×1 at 0.5032 0.5886 0.5648
N ×1 at 0.8007 0.9264 0.9000
Volume 272.5 Å³ per formula unit, formation energy 0.861 eV/atom

---

### SnC3N6I8
Space group P2_1/c (No. 14), 72 atoms in the conventional cell
Cell: a = 5.964 Å, b = 20.342 Å, c = 17.812 Å, β = 92.63 °
Sn ×4 at 0.7754 0.5861 0.8074
C ×4 at 0.0579 0.8176 0.6666
C ×4 at 0.4921 0.8656 0.4892
C ×4 at 0.2537 0.4921 0.5577
I ×4 at 0.1886 0.6612 0.7882
I ×4 at 0.5617 0.6635 0.6552
I ×4 at 0.7797 0.4758 0.6952
I ×4 at 0.0630 0.4882 0.9042
I ×4 at 0.7777 0.7580 0.8593
I ×4 at 0.6001 0.9671 0.7030
I ×4 at 0.9240 0.6510 0.5701
I ×4 at 0.4125 0.6888 0.4191
N ×4 at 0.8760 0.8186 0.6312
N ×4 at 0.2400 0.8169 0.7019
N ×4 at 0.3262 0.8433 0.5190
N ×4 at 0.6580 0.8884 0.4602
N ×4 at 0.2812 0.5399 0.5175
N ×4 at 0.2229 0.4438 0.5980
Volume 539.7 Å³ per formula unit, formation energy 0.710 eV/atom

---

### Y7C2NI12
Space group P-1 (No. 2), 44 atoms in the conventional cell
Cell: a = 9.666 Å, b = 10.244 Å, c = 16.678 Å, α = 101.41 °, β = 92.78 °, γ = 112.68 °
Y ×2 at 0.2800 0.2381 0.3497
Y ×2 at 0.9389 0.5663 0.7355
Y ×2 at 0.4810 0.5703 0.3200
Y ×2 at 0.1300 0.1117 0.1422
Y ×2 at 0.3376 0.4583 0.1120
Y ×2 at 0.5499 0.2483 0.1899
Y ×2 at 0.6438 0.4515 0.4801
C ×2 at 0.7574 0.6385 0.7669
C ×2 at 0.3641 0.3184 0.2147
I ×2 at 0.4540 0.8610 0.6492
I ×2 at 0.2709 0.7151 0.3916
I ×2 at 0.1775 0.8502 0.8380
I ×2 at 0.9762 0.6811 0.5746
I ×2 at 0.9561 0.0642 0.7310
I ×2 at 0.6608 0.0343 0.9148
I ×2 at 0.6122 0.3998 0.0489
I ×2 at 0.4341 0.2443 0.8040
I ×2 at 0.9102 0.4264 0.8765
I ×2 at 0.7064 0.8237 0.4694
I ×2 at 0.1244 0.1979 0.9785
I ×2 at 0.2087 0.4667 0.6879
N ×2 at 0.5592 0.5487 0.5847
Volume 739.7 Å³ per formula unit, formation energy -1.524 eV/atom

---

### Nd12C6I17
Space group C2/c (No. 15), 140 atoms in the conventional cell
Cell: a = 19.479 Å, b = 12.320 Å, c = 18.814 Å, β = 90.51 °
Nd ×8 at 0.9532 0.9748 0.6546
Nd ×8 at 0.5748 0.7666 0.2109
Nd ×8 at 0.4957 0.2092 0.5210
Nd ×8 at 0.3349 0.2371 0.6164
Nd ×8 at 0.6447 0.0005 0.5503
Nd ×8 at 0.4585 0.0098 0.1286
C ×8 at 0.5342 0.0006 0.0119
C ×8 at 0.4551 0.7102 0.1534
C ×8 at 0.4558 0.8246 0.1502
I ×8 at 0.6548 0.7423 0.5523
I ×8 at 0.1963 0.9899 0.8998
I ×8 at 0.6498 0.2536 0.5565
I ×4 at 0.5000 0.5000 0.5000
I ×8 at 0.4552 0.2638 0.1415
I ×8 at 0.7386 0.7667 0.2436
I ×8 at 0.1086 0.9924 0.6944
I ×8 at 0.3960 0.9705 0.7907
I ×8 at 0.7040 0.0127 0.3974
Volume 1128.7 Å³ per formula unit, formation energy -1.338 eV/atom

---

### C2IO
Space group P4_32_12 (No. 96), 64 atoms in the conventional cell
Cell: a = 5.888 Å, c = 38.643 Å
C ×8 at 0.3156 0.6606 0.8453
C ×8 at 0.5329 0.5964 0.6756
C ×8 at 0.9927 0.2564 0.0489
C ×8 at 0.3651 0.1921 0.9338
I ×8 at 0.1855 0.6874 0.5046
I ×8 at 0.7484 0.8353 0.0820
O ×8 at 0.1807 0.0196 0.6897
O ×8 at 0.8640 0.7504 0.3779
Volume 83.7 Å³ per formula unit, formation energy 0.000 eV/atom

---

### OsC3IO3
Space group P2_1/m (No. 11), 32 atoms in the conventional cell
Cell: a = 6.236 Å, b = 13.868 Å, c = 7.202 Å, β = 91.67 °
Os ×4 at 0.7471 0.6515 0.7845
C ×4 at 0.6147 0.8760 0.0111
C ×4 at 0.1074 0.4706 0.2430
C ×4 at 0.5044 0.1154 0.3502
I ×2 at 0.0739 0.7500 0.9631
I ×2 at 0.8865 0.7500 0.4834
O ×4 at 0.3443 0.5913 0.5687
O ×4 at 0.0161 0.5416 0.2543
O ×4 at 0.4702 0.1056 0.8543
Volume 155.6 Å³ per formula unit, formation energy -0.663 eV/atom

---

### PtC4S2I2O2
Space group P-1 (No. 2), 11 atoms in the conventional cell
Cell: a = 4.462 Å, b = 7.130 Å, c = 7.440 Å, α = 86.98 °, β = 86.78 °, γ = 72.13 °
Pt ×1 at 0.0000 0.0000 0.0000
C ×2 at 0.1604 0.6341 0.3080
C ×2 at 0.0574 0.5449 0.4350
S ×2 at 0.3041 0.7305 0.1397
I ×2 at 0.6442 0.0901 0.2937
O ×2 at 0.6326 0.6295 0.0885
Volume 224.8 Å³ per formula unit, formation energy 0.385 eV/atom

---

### ReC4IO4
Space group P2_1/c (No. 14), 80 atoms in the conventional cell
Cell: a = 9.965 Å, b = 11.911 Å, c = 12.811 Å, β = 107.48 °
Re ×4 at 0.3918 0.1270 0.6853
Re ×4 at 0.1646 0.8700 0.2090
C ×4 at 0.6019 0.9725 0.1862
C ×4 at 0.7541 0.7846 0.2866
C ×4 at 0.0248 0.7778 0.1092
C ×4 at 0.2497 0.4668 0.0889
C ×4 at 0.6108 0.7286 0.9398
C ×4 at 0.0203 0.5394 0.7380
C ×4 at 0.1644 0.7682 0.3343
C ×4 at 0.1727 0.9722 0.0874
I ×4 at 0.6173 0.0051 0.6499
I ×4 at 0.6121 0.2532 0.8250
O ×4 at 0.9411 0.7237 0.0492
O ×4 at 0.6168 0.7875 0.0110
O ×4 at 0.8359 0.0217 0.4681
O ×4 at 0.8438 0.7677 0.7717
O ×4 at 0.0670 0.9859 0.7451
O ×4 at 0.6005 0.0274 0.1133
O ×4 at 0.8385 0.2887 0.5953
O ×4 at 0.1758 0.4688 0.5182
Volume 181.3 Å³ per formula unit, formation energy -0.774 eV/atom